Crystal structures of Tl4CO5 (computed, from a machine-learned potential, ±7 meV/atom)

a) Cc, 190.1 Å³ per formula unit, relative energy 0 meV/atom; a = 13.376 Å, b = 7.576 Å, c = 8.102 Å, β = 112.2 °
   Tl: 3 to 5 O at 2.09–3.02 Å
   C: 3 O at 1.25–1.31 Å
   O: 1 to 4 Tl at 2.09–3.02 Å, 0 to 1 C at 1.25–1.31 Å
b) P1, 185.3 Å³ per formula unit, relative energy 14 meV/atom; a = 7.105 Å, b = 7.150 Å, c = 8.241 Å, α = 90.0 °, β = 89.9 °, γ = 62.3 °
   Tl: 3 to 4 O at 2.17–2.90 Å, 0 to 1 Tl at 2.71 Å
   C: 3 O at 1.27–1.31 Å
   O: 2 to 4 Tl at 2.17–2.90 Å, 0 to 1 C at 1.27–1.31 Å

* * *

Crystal structures of Tl4CaNi4O12 (±14 kJ/mol)

A) P1, 253.7 Å³ per formula unit, relative energy 0.0 kJ/mol; a = 5.268 Å, b = 6.024 Å, c = 8.033 Å, α = 84.7 °, β = 88.5 °, γ = 88.5 °
   Ca: 6 O at 2.23–2.48 Å
   Tl: 6 to 7 O at 2.09–3.14 Å
   Ni: 5 to 6 O at 1.83–2.30 Å
   O: 1 to 3 Ni at 1.83–2.30 Å, 1 to 3 Tl at 2.09–3.14 Å, 0 to 1 Ca at 2.23–2.48 Å
B) P1, 249.1 Å³ per formula unit, relative energy 111.8 kJ/mol; a = 5.246 Å, b = 5.477 Å, c = 8.774 Å, α = 83.1 °, β = 85.1 °, γ = 86.7 °
   Ca: 6 O at 2.22–2.41 Å
   Tl: 5 to 7 O at 2.09–3.10 Å
   Ni: 5 to 6 O at 1.85–2.32 Å
   O: 1 to 2 Ni at 1.85–2.32 Å, 1 to 3 Tl at 2.09–3.10 Å, 0 to 1 Ca at 2.22–2.41 Å
C) P1, 257.8 Å³ per formula unit, relative energy 111.2 kJ/mol; a = 5.518 Å, b = 5.724 Å, c = 8.498 Å, α = 78.8 °, β = 82.6 °, γ = 79.8 °
   Ca: 7 O at 2.24–2.86 Å
   Tl: 6 to 7 O at 2.08–3.07 Å
   Ni: 4 to 6 O at 1.85–2.18 Å
   O: 1 to 2 Ni at 1.85–2.18 Å, 1 to 3 Tl at 2.08–3.07 Å, 0 to 1 Ca at 2.24–2.86 Å